# Crystal structures (calculated, from a machine-learned potential, ±0.05 eV/atom)

Sc2Ni2In
Space group P4/mbm (No. 127), 10 atoms in the conventional cell
Cell: a = 7.131 Å, c = 3.321 Å
Sc ×4 at 0.6699 0.1699 0.5000
In ×2 at 0.5000 0.5000 0.0000
Ni ×4 at 0.8756 0.3756 0.0000
Volume 84.4 Å³ per formula unit, formation energy -0.559 eV/atom
Same arrangement of atoms: Lu2Ni2In, Er2Pd2Pb, Sc2Ni2Sn

ScNi4In
Space group F-43m (No. 216), 24 atoms in the conventional cell
Cell: a = 6.859 Å
Sc ×4 at 0.2500 0.2500 0.7500
In ×4 at 0.0000 0.5000 0.5000
Ni ×16 at 0.1254 0.3746 0.1254
Volume 80.7 Å³ per formula unit, formation energy -0.445 eV/atom
Same arrangement of atoms: TbDyAl4, TbHoCo4, CeYRh4, MgYNi4

Ni3In2Se2
Space group R-3m (No. 166), 21 atoms in the conventional cell
Cell: a = 5.381 Å, c = 14.018 Å
In ×3 at 0.3333 0.6667 0.6667
In ×3 at 0.0000 0.0000 0.5000
Ni ×9 at 0.5000 0.0000 0.5000
Se ×6 at 0.3333 0.6667 0.3813
Volume 117.2 Å³ per formula unit, formation energy -0.433 eV/atom
Same arrangement of atoms: Ni3In2S2, Ni3Pb2Se2, Co3In2S2, Tl2Rh3S2

---

# Crystal structures (±5 kJ/mol per atom)

Sm11Ni4In9
Space group Cmmm (No. 65), 48 atoms in the conventional cell
Cell: a = 14.539 Å, b = 21.797 Å, c = 3.640 Å
Sm ×8 at 0.2440 0.8288 0.5000; neighbours 2 Ni at 2.80 Å, 6 In at 3.17–3.43 Å, 6 Sm at 3.44–3.86 Å
Sm ×4 at 0.5000 0.3410 0.5000; neighbours 8 In at 3.30–3.46 Å, 6 Sm at 3.47–4.69 Å
Sm ×4 at 0.5000 0.1256 0.5000; neighbours 4 Ni at 2.92 Å, 6 In at 3.29–3.34 Å, 7 Sm at 3.64–4.69 Å
Sm ×4 at 0.3125 0.0000 0.5000; neighbours 4 Ni at 2.92 Å, 6 In at 3.28–3.33 Å, 7 Sm at 3.64–4.54 Å
Sm ×2 at 0.0000 0.0000 0.5000; neighbours 8 In at 3.23 Å, 6 Sm at 3.47–4.54 Å
In ×8 at 0.6022 0.2347 0.0000; neighbours 1 In at 2.97 Å, 1 Ni at 2.98 Å, 8 Sm at 3.20–3.43 Å
In ×8 at 0.1511 0.9304 0.0000; neighbours 1 Ni at 2.93 Å, 1 In at 3.03 Å, 8 Sm at 3.17–3.46 Å
In ×2 at 0.5000 0.0000 0.0000; neighbours 4 Ni at 3.15 Å, 8 Sm at 3.28 Å
Ni ×8 at 0.3469 0.8979 0.0000; neighbours 6 Sm at 2.80–2.92 Å, 3 In at 2.93–3.15 Å
Volume 576.7 Å³ per formula unit, formation energy -1433 kJ/mol

---

Sm4Ni11In20
Space group C2/m (No. 12), 70 atoms in the conventional cell
Cell: a = 22.328 Å, b = 4.329 Å, c = 16.390 Å, β = 124.62 °
Sm ×4 at 0.1185 0.0000 0.8325; neighbours 7 Ni at 3.12–3.99 Å, 11 In at 3.12–3.63 Å, 2 Sm at 4.33 Å
Sm ×4 at 0.7718 0.0000 0.6758; neighbours 11 In at 3.13–3.68 Å, 7 Ni at 3.18–3.99 Å, 2 Sm at 4.33 Å
In ×4 at 0.0087 0.0000 0.5944; neighbours 4 Ni at 2.73–2.97 Å, 6 In at 2.89–3.11 Å, 1 Sm at 3.22 Å
In ×4 at 0.0640 0.0000 0.2905; neighbours 5 Ni at 2.69–2.76 Å, 6 In at 3.06–3.24 Å, 2 Sm at 3.37–3.38 Å
In ×4 at 0.1147 0.0000 0.0513; neighbours 5 Ni at 2.60–3.08 Å, 8 In at 3.17–3.45 Å, 2 Sm at 3.63–3.68 Å
In ×4 at 0.7012 0.5000 0.5026; neighbours 4 Ni at 2.68–2.77 Å, 5 In at 3.04–3.11 Å, 3 Sm at 3.18–3.31 Å
In ×4 at 0.7463 0.5000 0.7913; neighbours 3 Ni at 2.63–2.66 Å, 6 In at 2.89–3.45 Å, 3 Sm at 3.13–3.28 Å
In ×4 at 0.7966 0.5000 0.9973; neighbours 3 Ni at 2.65 Å, 6 In at 2.89–3.32 Å, 3 Sm at 3.17–3.30 Å
In ×4 at 0.8890 0.5000 0.8102; neighbours 4 Ni at 2.66–2.73 Å, 6 In at 2.90–3.24 Å, 2 Sm at 3.14 Å
In ×4 at 0.8982 0.5000 0.5074; neighbours 4 Ni at 2.60–2.66 Å, 5 In at 2.97–3.04 Å, 1 Sm at 3.23 Å
In ×4 at 0.0406 0.5000 0.8785; neighbours 4 Ni at 2.62–2.71 Å, 6 In at 2.90–3.23 Å, 2 Sm at 3.12 Å
In ×4 at 0.6271 0.0000 0.6952; neighbours 4 Ni at 2.70 Å, 5 In at 3.04–3.08 Å, 3 Sm at 3.21–3.42 Å
Ni ×4 at 0.0226 0.0000 0.1008; neighbours 3 Ni at 2.59–2.85 Å, 7 In at 2.60–2.73 Å, 2 Sm at 3.88–3.92 Å
Ni ×4 at 0.6339 0.5000 0.6019; neighbours 8 In at 2.64–2.97 Å, 3 Sm at 3.38–3.99 Å
Ni ×4 at 0.2522 0.0000 0.1166; neighbours 7 In at 2.61–2.71 Å, 4 Sm at 3.31–3.85 Å
Ni ×4 at 0.8472 0.5000 0.6198; neighbours 7 In at 2.66–2.73 Å, 1 Ni at 3.01 Å, 3 Sm at 3.18–3.99 Å
Ni ×4 at 0.0052 0.5000 0.6936; neighbours 7 In at 2.60–2.76 Å, 1 Ni at 3.01 Å, 2 Sm at 3.12 Å
Ni ×2 at 0.0000 0.5000 0.0000; neighbours 4 Ni at 2.59 Å, 8 In at 2.62–3.08 Å
Volume 651.8 Å³ per formula unit, formation energy -1413 kJ/mol

---

SmNi9In2
Space group P4/mbm (No. 127), 24 atoms in the conventional cell
Cell: a = 8.205 Å, c = 4.810 Å
Sm ×2 at 0.5000 0.5000 0.0000; neighbours 16 Ni at 3.00–3.25 Å, 4 In at 3.25 Å, 2 Sm at 4.81 Å
In ×4 at 0.1243 0.6243 0.0000; neighbours 12 Ni at 2.61–2.81 Å, 1 In at 2.88 Å, 2 Sm at 3.25 Å
Ni ×2 at 0.0000 0.5000 0.5000; neighbours 8 Ni at 2.37–2.46 Å, 4 In at 2.80 Å
Ni ×8 at 0.5653 0.7075 0.5000; neighbours 8 Ni at 2.46–2.64 Å, 2 In at 2.81 Å, 2 Sm at 3.00 Å
Ni ×8 at 0.3239 0.8239 0.7515; neighbours 7 Ni at 2.37–2.51 Å, 3 In at 2.61–2.77 Å, 2 Sm at 3.25 Å
Volume 161.9 Å³ per formula unit, formation energy -299 kJ/mol
Same arrangement of atoms: GdNi9In2, EuNi9In2, HoNi9In2, CeMn2Cu9